# ZAl3B4O12 (C2/c), Z = Pr, Nd, Sm, Eu, Tb and Ho (computed, ±0.03 eV per atom)

PrAl3B4O12: a 7.242 Å; b 9.336 Å; c 11.093 Å; β 103.4 °; energy of formation -64.11 eV per formula unit. NdAl3B4O12: a 7.229 Å; b 9.330 Å; c 11.075 Å; β 103.3 °; energy of formation -64.18 eV per formula unit. SmAl3B4O12: a 7.209 Å; b 9.312 Å; c 11.051 Å; β 103.2 °; energy of formation -64.22 eV per formula unit. EuAl3B4O12: a 7.202 Å; b 9.307 Å; c 11.040 Å; β 103.2 °; energy of formation -63.34 eV per formula unit. TbAl3B4O12: a 7.183 Å; b 9.288 Å; c 11.015 Å; β 103.0 °; energy of formation -64.36 eV per formula unit. HoAl3B4O12: a 7.167 Å; b 9.273 Å; c 10.992 Å; β 103.0 °; energy of formation -64.48 eV per formula unit.